Relaxed crystal structures (calculated, from a machine-learned potential, ±1.2 kcal/mol per atom)

Ni10ZnP3
Space group P-3m1 (No. 164), 42 atoms in the conventional cell
Cell: a = 7.617 Å, c = 9.306 Å
Zn ×2 at 0.6667 0.3333 0.3607; neighbours 14 Ni at 2.36–2.91 Å
Zn ×1 at 0.0000 0.0000 0.0000; neighbours 12 Ni at 2.49–2.67 Å
Ni ×2 at 0.0000 0.0000 0.6215; neighbours 10 Ni at 2.26–2.83 Å, 3 P at 2.27 Å
Ni ×6 at 0.0000 0.3408 0.5000; neighbours 2 P at 2.20 Å, 11 Ni at 2.43–3.06 Å, 2 Zn at 2.83 Å
Ni ×6 at 0.1824 0.8176 0.0668; neighbours 3 P at 2.19–2.27 Å, 1 Zn at 2.49 Å, 8 Ni at 2.52–2.71 Å
Ni ×6 at 0.1417 0.8583 0.7951; neighbours 2 P at 2.26 Å, 9 Ni at 2.45–3.06 Å, 2 Zn at 2.67–2.91 Å
Ni ×6 at 0.4912 0.5088 0.2408; neighbours 3 P at 2.24 Å, 8 Ni at 2.45–2.70 Å, 1 Zn at 2.57 Å
Ni ×2 at 0.6667 0.3333 0.0984; neighbours 3 P at 2.38 Å, 1 Zn at 2.44 Å, 9 Ni at 2.52–2.72 Å
Ni ×2 at 0.6667 0.3333 0.6145; neighbours 3 P at 2.33 Å, 1 Zn at 2.36 Å, 9 Ni at 2.48–2.73 Å
P ×6 at 0.8351 0.1649 0.6910; neighbours 9 Ni at 2.20–2.33 Å
P ×3 at 0.5000 0.5000 0.0000; neighbours 8 Ni at 2.19–2.38 Å
Volume 155.9 Å³ per formula unit, formation energy -146 kcal/mol

MgZn2Fe4O8
Space group Imm2 (No. 44), 30 atoms in the conventional cell
Cell: a = 5.863 Å, b = 6.041 Å, c = 9.125 Å
Mg ×2 at 0.5000 0.5000 0.0977; neighbours 4 O at 1.91–2.00 Å
Zn ×2 at 0.5000 0.0000 0.1560; neighbours 4 O at 1.98–2.03 Å
Zn ×2 at 0.5000 0.5000 0.8111; neighbours 4 O at 1.91–2.10 Å
Fe ×4 at 0.0000 0.7404 0.9970; neighbours 6 O at 2.02–2.14 Å
Fe ×4 at 0.2873 0.0000 0.8057; neighbours 5 O at 1.93–2.16 Å, 1 Fe at 2.49 Å
O ×4 at 0.0000 0.7181 0.2175; neighbours 1 Zn at 1.91 Å, 3 Fe at 1.99–2.02 Å
O ×4 at 0.2414 0.5000 0.9701; neighbours 1 Mg at 1.91 Å, 2 Fe at 2.04 Å, 1 Zn at 2.10 Å
O ×4 at 0.0000 0.2157 0.7640; neighbours 1 Zn at 1.98 Å, 1 Mg at 2.00 Å, 3 Fe at 2.14–2.16 Å
O ×4 at 0.2317 0.0000 0.0145; neighbours 3 Fe at 1.93–2.08 Å, 1 Zn at 2.03 Å
Volume 161.6 Å³ per formula unit, formation energy -584 kcal/mol

Zr2PbC
Space group P6_3/mmc (No. 194), 8 atoms in the conventional cell
Cell: a = 3.384 Å, c = 14.584 Å
Zr ×4 at 0.6667 0.3333 0.9161; neighbours 3 C at 2.30 Å, 3 Pb at 3.11 Å, 9 Zr at 3.13–3.38 Å
Pb ×2 at 0.6667 0.3333 0.2500; neighbours 6 Zr at 3.11 Å, 6 Pb at 3.38 Å
C ×2 at 0.0000 0.0000 0.0000; neighbours 6 Zr at 2.30 Å
Volume 72.3 Å³ per formula unit, formation energy -78 kcal/mol
Same arrangement of atoms: Nb2SnC, Hf2SnC, Ti2SnC, Ti2PbC

MgSc2Nb2O8
Space group P1 (No. 1), 13 atoms in the conventional cell
Cell: a = 5.056 Å, b = 5.131 Å, c = 5.819 Å, α = 88.89 °, β = 88.38 °, γ = 86.40 °
Mg ×1 at 0.4894 0.7609 0.8938; neighbours 6 O at 1.97–2.10 Å
Sc ×1 at 0.5082 0.7641 0.3636; neighbours 6 O at 2.02–2.16 Å
Sc ×1 at 0.4905 0.2444 0.6336; neighbours 6 O at 2.05–2.20 Å
Nb ×1 at 0.0089 0.2810 0.1403; neighbours 6 O at 1.90–2.37 Å, 1 Nb at 2.72 Å
Nb ×1 at 0.9930 0.7149 0.8637; neighbours 6 O at 1.96–2.22 Å, 1 Nb at 2.72 Å
O ×1 at 0.2561 0.5898 0.1227; neighbours 1 Mg at 1.98 Å, 2 Nb at 2.08–2.10 Å, 1 Sc at 2.16 Å
O ×1 at 0.7707 0.9011 0.1020; neighbours 2 Nb at 1.98–2.37 Å, 1 Mg at 2.07 Å, 1 Sc at 2.13 Å
O ×1 at 0.2203 0.0698 0.8866; neighbours 1 Mg at 2.02 Å, 2 Nb at 2.08–2.22 Å, 1 Sc at 2.20 Å
O ×1 at 0.7091 0.8947 0.6388; neighbours 1 Mg at 1.97 Å, 2 Sc at 2.05–2.06 Å, 1 Nb at 2.13 Å
O ×1 at 0.2829 0.1024 0.3699; neighbours 2 Sc at 2.02–2.05 Å, 1 Nb at 2.11 Å
O ×1 at 0.7447 0.4228 0.8736; neighbours 2 Nb at 2.01–2.16 Å, 1 Mg at 2.10 Å, 1 Sc at 2.18 Å
O ×1 at 0.7498 0.4010 0.3636; neighbours 1 Nb at 1.90 Å, 2 Sc at 2.16–2.19 Å
O ×1 at 0.2767 0.6029 0.6436; neighbours 1 Nb at 1.96 Å, 1 Mg at 2.04 Å, 2 Sc at 2.08–2.16 Å
Volume 150.6 Å³ per formula unit, formation energy -925 kcal/mol

Li7Co3Mn2O12
Space group Cm (No. 8), 48 atoms in the conventional cell
Cell: a = 14.974 Å, b = 2.835 Å, c = 10.063 Å, β = 110.47 °
Li ×2 at 0.6681 0.5000 0.4309; neighbours 6 O at 2.02–2.32 Å
Li ×2 at 0.8344 0.0000 0.0995; neighbours 6 O at 1.91–2.22 Å
Li ×2 at 0.5061 0.0000 0.7325; neighbours 6 O at 1.89–2.30 Å
Li ×2 at 0.6715 0.5000 0.9087; neighbours 6 O at 1.93–2.25 Å
Li ×2 at 0.8381 0.0000 0.5777; neighbours 6 O at 1.95–2.24 Å
Li ×2 at 0.5005 0.0000 0.2617; neighbours 6 O at 1.94–2.21 Å
Li ×2 at 0.8316 0.5000 0.3386; neighbours 6 O at 2.03–2.14 Å
Mn ×2 at 0.9972 0.0000 0.9944; neighbours 6 O at 1.86–1.93 Å
Mn ×2 at 0.6703 0.0000 0.1728; neighbours 6 O at 1.74–2.10 Å
Co ×2 at 0.6685 0.0000 0.6707; neighbours 6 O at 1.89–1.96 Å
Co ×2 at 0.9864 0.0000 0.4781; neighbours 6 O at 1.79–2.33 Å
Co ×2 at 0.8329 0.5000 0.8336; neighbours 6 O at 1.88–1.96 Å
O ×2 at 0.7364 0.5000 0.1230; neighbours 2 Mn at 1.89 Å, 4 Li at 2.03–2.14 Å
O ×2 at 0.9127 0.0000 0.8075; neighbours 1 Mn at 1.86 Å, 2 Co at 1.93 Å, 3 Li at 2.19–2.30 Å
O ×2 at 0.5882 0.0000 0.4785; neighbours 3 Co at 1.89–2.08 Å, 3 Li at 2.02–2.12 Å
O ×2 at 0.7486 0.5000 0.6449; neighbours 3 Co at 1.88–1.93 Å, 3 Li at 2.07–2.21 Å
O ×2 at 0.9206 0.0000 0.2913; neighbours 1 Co at 1.79 Å, 5 Li at 1.91–2.11 Å
O ×2 at 0.5733 0.0000 0.9639; neighbours 3 Mn at 1.91–2.10 Å, 3 Li at 2.19–2.25 Å
O ×2 at 0.5954 0.5000 0.7090; neighbours 3 Co at 1.91–2.33 Å, 3 Li at 1.93–2.02 Å
O ×2 at 0.7375 0.0000 0.3530; neighbours 1 Mn at 1.74 Å, 5 Li at 2.04–2.24 Å
O ×2 at 0.9223 0.5000 0.0298; neighbours 2 Mn at 1.92 Å, 1 Co at 1.96 Å, 3 Li at 2.21 Å
O ×2 at 0.5841 0.5000 0.1884; neighbours 3 Mn at 1.93–1.96 Å, 3 Li at 2.18–2.32 Å
O ×2 at 0.7581 0.0000 0.8663; neighbours 3 Co at 1.91–1.96 Å, 3 Li at 2.06–2.22 Å
O ×2 at 0.9178 0.5000 0.5451; neighbours 4 Li at 1.89–2.03 Å, 2 Co at 2.00 Å
Volume 200.1 Å³ per formula unit, formation energy -1047 kcal/mol

MgSi2
Space group P2_1 (No. 4), 12 atoms in the conventional cell
Cell: a = 6.214 Å, b = 3.742 Å, c = 10.438 Å, β = 106.02 °
Mg ×2 at 0.8217 0.6145 0.7625; neighbours 7 Si at 2.76–2.95 Å, 2 Mg at 3.44–3.51 Å
Mg ×2 at 0.6528 0.5956 0.2457; neighbours 6 Si at 2.69–3.06 Å, 2 Mg at 3.44–3.51 Å
Si ×2 at 0.5874 0.0845 0.5640; neighbours 3 Si at 2.38–2.41 Å, 3 Mg at 2.80–2.95 Å
Si ×2 at 0.5574 0.5996 0.9491; neighbours 3 Si at 2.32–2.36 Å, 4 Mg at 2.80–2.99 Å
Si ×2 at 0.0602 0.1376 0.9496; neighbours 3 Si at 2.32–2.37 Å, 4 Mg at 2.76–3.06 Å
Si ×2 at 0.9675 0.9762 0.5608; neighbours 3 Si at 2.36–2.41 Å, 2 Mg at 2.69–2.85 Å
Volume 58.3 Å³ per formula unit, formation energy 7 kcal/mol

TlV6PSe7
Space group P3 (No. 143), 15 atoms in the conventional cell
Cell: a = 9.504 Å, c = 3.390 Å
Tl ×1 at 0.6667 0.3333 0.2711; neighbours 9 Se at 3.11–3.44 Å
V ×3 at 0.7987 0.8385 0.7663; neighbours 2 P at 2.44 Å, 4 Se at 2.47–2.63 Å
V ×3 at 0.5467 0.8487 0.2664; neighbours 6 Se at 2.46–2.63 Å
P ×1 at 0.0000 0.0000 0.2663; neighbours 6 V at 2.44 Å
Se ×3 at 0.9497 0.6704 0.7665; neighbours 4 V at 2.47–2.63 Å, 2 Tl at 3.42–3.44 Å
Se ×3 at 0.3648 0.9855 0.2663; neighbours 4 V at 2.46–2.63 Å, 1 Tl at 3.11 Å
Se ×1 at 0.3333 0.6667 0.7665; neighbours 6 V at 2.54 Å
Volume 265.1 Å³ per formula unit, formation energy -296 kcal/mol

K3BiTe3
Space group P2_13 (No. 198), 28 atoms in the conventional cell
Cell: a = 10.245 Å
K ×4 at 0.5752 0.5752 0.5752; neighbours 6 Te at 3.60–3.66 Å, 3 Bi at 4.15 Å, 8 K at 4.33–4.98 Å
K ×4 at 0.3281 0.3281 0.3281; neighbours 6 Te at 3.44–3.61 Å, 7 K at 3.92–4.98 Å
K ×4 at 0.8190 0.8190 0.8190; neighbours 6 Te at 3.47–3.61 Å, 1 Bi at 3.89 Å, 7 K at 3.92–4.94 Å
Bi ×4 at 0.9621 0.5379 0.4621; neighbours 3 Te at 2.88 Å, 4 K at 3.89–4.15 Å
Te ×12 at 0.7711 0.1185 0.9988; neighbours 1 Bi at 2.88 Å, 6 K at 3.44–3.66 Å
Volume 268.8 Å³ per formula unit, formation energy -144 kcal/mol
Same arrangement of atoms: K3SbTe3